Relaxed crystal structures (calculated, machine-learned potential, ±0.03 eV/atom)

SiO2
Space group I4_1/amd (No. 141), 48 atoms in the conventional cell, origin choice 2
Cell: a = 9.655 Å, c = 10.182 Å
Si ×16 at 0.6614 0.0886 0.6250; neighbours 4 O at 1.60 Å
O ×16 at 0.0000 0.5622 0.1548; neighbours 2 Si at 1.61 Å
O ×16 at 0.2500 0.5405 0.2500; neighbours 2 Si at 1.60 Å
Volume 59.3 Å³ per formula unit, formation energy −3.150 eV/atom

SiO2
Space group Amm2 (No. 38), 168 atoms in the conventional cell
Cell: a = 12.501 Å, b = 11.581 Å, c = 21.937 Å
Si ×4 at 0.5000 0.8673 0.3579; neighbours 4 O at 1.60 Å
Si ×8 at 0.8780 0.8658 0.1971; neighbours 4 O at 1.60–1.61 Å
Si ×8 at 0.6856 0.7486 0.1380; neighbours 4 O at 1.60 Å
Si ×4 at 0.5000 0.8668 0.2125; neighbours 4 O at 1.60 Å
Si ×8 at 0.8737 0.8689 0.3370; neighbours 4 O at 1.60–1.62 Å
Si ×8 at 0.6990 0.2855 0.3904; neighbours 4 O at 1.60 Å
Si ×8 at 0.6234 0.8687 0.0151; neighbours 4 O at 1.60–1.61 Å
Si ×4 at 0.6234 0.5000 0.1704; neighbours 4 O at 1.60 Å
Si ×4 at 0.6237 0.5000 0.3160; neighbours 4 O at 1.60–1.62 Å
O ×8 at 0.6828 0.3864 0.3409; neighbours 2 Si at 1.60 Å
O ×4 at 0.6433 0.0000 0.0367; neighbours 2 Si at 1.61 Å
O ×8 at 0.6985 0.3399 0.4577; neighbours 2 Si at 1.60 Å
O ×8 at 0.6052 0.8047 0.1870; neighbours 2 Si at 1.60 Å
O ×4 at 0.8435 0.0000 0.3556; neighbours 2 Si at 1.62 Å
O ×4 at 0.0000 0.8494 0.3451; neighbours 2 Si at 1.60 Å
O ×8 at 0.6510 0.7839 0.0703; neighbours 2 Si at 1.60 Å
O ×8 at 0.8049 0.7917 0.1521; neighbours 2 Si at 1.60 Å
O ×8 at 0.6828 0.6110 0.1433; neighbours 2 Si at 1.60 Å
O ×8 at 0.8403 0.8474 0.2668; neighbours 2 Si at 1.61 Å
O ×4 at 0.5000 0.3526 0.4952; neighbours 2 Si at 1.61 Å
O ×8 at 0.8113 0.2216 0.3792; neighbours 2 Si at 1.60 Å
O ×2 at 0.5000 0.0000 0.3778; neighbours 2 Si at 1.60 Å
O ×4 at 0.0000 0.8247 0.1895; neighbours 2 Si at 1.61 Å
O ×8 at 0.3953 0.8076 0.3850; neighbours 2 Si at 1.60 Å
O ×4 at 0.6293 0.5000 0.2433; neighbours 2 Si at 1.60 Å
O ×2 at 0.5000 0.0000 0.1918; neighbours 2 Si at 1.61 Å
O ×4 at 0.5000 0.8563 0.2850; neighbours 2 Si at 1.60 Å
O ×4 at 0.8675 0.0000 0.1795; neighbours 2 Si at 1.61 Å
O ×2 at 0.5000 0.5000 0.1496; neighbours 2 Si at 1.61 Å
O ×2 at 0.5000 0.5000 0.3381; neighbours 2 Si at 1.62 Å
Volume 56.7 Å³ per formula unit, formation energy −3.155 eV/atom